Lowest-energy products of mixtures of solids, 0 K (calculated, from a machine-learned potential)

BaBr2 + Ac: no products of lower energy found
HfCl4 + MoCl6: no products of lower energy found
CdTe + Tb2Te3: no products of lower energy found
PbO2 + SnO2: no products of lower energy found
GdCl3 + AcCl3: no products of lower energy found
2 CuS + Re -> 2 Cu + ReS2   -69 ± 16 kJ/mol

* * *

Sb2Te3 + BeTe: no products of lower energy found
As2S3 + 2 Sc -> 2 As + Sc2S3   -234 ± 6 kcal/mol
Zn3N2 + YN: no products of lower energy found
BaSe + Sc2Se3: no products of lower energy found

* * *

Cr2Te3 + Bi: no products of lower energy found
SiI4 + 2 Mn ⟶ Si + 2 MnI2   -75 ± 3 kcal/mol
2 NbF5 + 5 Mg ⟶ 2 Nb + 5 MgF2   -472 ± 8 kcal/mol
PBr5 + TiBr4: no products of lower energy found
Fe2O3 + MgO ⟶ MgFe2O4   -1 ± 3 kcal/mol
Pr2Te3 + Mg ⟶ MgTe + 2 PrTe   -8 ± 5 kcal/mol